## Mixtures of solids and their lowest-energy products at 0 K (computed, machine-learned potential)

Pr2S3 + Hg: no products of lower energy found

AgCl + Li ⟶ Ag + LiCl
Formation energies (eV): AgCl -1.32; Li 0.00; Ag 0.00; LiCl -4.25.
ΔE = 1×(0.00) + 1×(-4.25) − 1×(-1.32) − 1×(0.00) = -2.93 ± 0.06 eV

## Crystal structures of PrSO (±0.5 kcal/mol)

1) Immm, 54.7 Å³ per formula unit, energy above the lowest 5.2 kcal/mol; a = 3.848 Å, b = 4.632 Å, c = 12.274 Å
   Pr (0.000, 0.000, 0.163): 4 O at 2.31–2.47 Å, 4 S at 3.06 Å
   S (0.000, 0.221, 0.500): 1 S at 2.05 Å, 4 Pr at 3.06 Å
   O (0.500, 0.000, 0.267): 4 Pr at 2.31–2.47 Å
2) Cmce, 54.4 Å³ per formula unit, energy above the lowest 0.0 kcal/mol; a = 12.845 Å, b = 5.821 Å, c = 5.816 Å
   Pr (0.661, 0.000, 0.500): 4 O at 2.33–2.38 Å, 4 S at 3.08 Å
   S (0.000, 0.873, 0.372): 1 S at 2.10 Å, 4 Pr at 3.08 Å
   O (0.750, 0.744, 0.250): 4 Pr at 2.33–2.38 Å